A5X2Bi, space group I4/mcm: volume per formula unit in Å³ (calculated, machine-learned potential, ±2%)

A \ X  Ni     Pd     Pt
Tb     196.7  204.7  205.1
Dy     193.8  201.9  202.4
Ho     191.5  199.6  200.1
Er     189.7  197.7  198.3
Tm     188.0  196.2  196.7
Lu     183.0  191.2

* * *

AXAl, space group Amm2: volume per formula unit in Å³

| A \ X | Fe | Co | Ni |
| --- | --- | --- | --- |
| Dy | 53.9 | 52.0 |  |
| Er |  | 51.2 | 51.1 |
| Tm | 52.5 | 50.9 | 50.8 |

* * *

K2HgAX6, space group Fm-3m: formation energy in eV per formula unit (±0.03 eV per atom)

A \ X	Cl	Br	I
As	-12.19	-9.68	-7.09
Sb		-10.25	-7.55
Bi	-12.98		-7.75

* * *

K2NaAX6, space group Fm-3m: distance from A to its nearest neighbours in Å

| A \ X | F | Cl | I |
| --- | --- | --- | --- |
| Ce |  | 2.71 | 3.07 |
| Pr | 2.25 |  | 3.06 |
| Nd | 2.23 | 2.68 | 3.04 |